Crystal structures (computed, from a machine-learned potential, ±0.03 eV/atom)

NaV4O10
Space group Cmcm (No. 63), 60 atoms in the conventional cell
Cell: a = 3.623 Å, b = 11.571 Å, c = 17.914 Å
Na ×4 at 0.5000 0.0825 0.2500; neighbours 8 O at 2.69 Å
V ×8 at 0.5000 0.4389 0.0827; neighbours 6 O at 1.61–2.35 Å
V ×8 at 0.5000 0.2679 0.5844; neighbours 6 O at 1.60–2.62 Å
O ×8 at 0.5000 0.2596 0.0615; neighbours 4 V at 1.88–2.62 Å
O ×8 at 0.5000 0.1003 0.5697; neighbours 3 V at 1.88–1.96 Å
O ×8 at 0.5000 0.4620 0.1712; neighbours 1 V at 1.61 Å, 2 Na at 2.69 Å
O ×8 at 0.5000 0.2947 0.8279; neighbours 1 V at 1.60 Å, 2 Na at 2.69 Å
O ×8 at 0.5000 0.4193 0.5479; neighbours 3 V at 1.76–2.35 Å
Volume 187.7 Å³ per formula unit, formation energy -2.383 eV/atom

Na2ZnV2O7
Space group P-42_1m (No. 113), 24 atoms in the conventional cell
Cell: a = 8.262 Å, c = 5.040 Å
Na ×4 at 0.1626 0.3374 0.9907; neighbours 8 O at 2.42–2.95 Å
V ×4 at 0.1450 0.6450 0.4177; neighbours 4 O at 1.65–1.81 Å
Zn ×2 at 0.0000 0.0000 0.5000; neighbours 4 O at 1.94 Å
O ×4 at 0.6458 0.8542 0.2558; neighbours 1 V at 1.65 Å, 3 Na at 2.61–2.84 Å
O ×2 at 0.0000 0.5000 0.2890; neighbours 2 V at 1.81 Å, 2 Na at 2.42 Å
O ×8 at 0.8293 0.9042 0.7115; neighbours 1 V at 1.71 Å, 1 Zn at 1.94 Å, 2 Na at 2.44–2.95 Å
Volume 172.0 Å³ per formula unit, formation energy -2.286 eV/atom

NaZnVO4
Space group P6_3 (No. 173), 168 atoms in the conventional cell
Cell: a = 18.349 Å, c = 8.025 Å
Na ×6 at 0.1818 0.3327 0.5759; neighbours 4 O at 2.34–2.38 Å
Na ×6 at 0.0017 0.5217 0.5676; neighbours 4 O at 2.30–2.39 Å
Na ×6 at 0.8078 0.1419 0.5848; neighbours 4 O at 2.29–2.33 Å
Na ×2 at 0.0000 0.0000 0.1116; neighbours 6 O at 2.38–3.01 Å
Na ×2 at 0.3333 0.6667 0.0599; neighbours 6 O at 2.45–2.74 Å
Na ×2 at 0.3333 0.6667 0.5321; neighbours 3 O at 2.42 Å
V ×6 at 0.0033 0.3324 0.8066; neighbours 4 O at 1.67–1.72 Å
V ×6 at 0.1600 0.5126 0.3355; neighbours 4 O at 1.71 Å
V ×6 at 0.9824 0.1585 0.4013; neighbours 4 O at 1.70–1.72 Å
V ×6 at 0.1763 0.6824 0.8388; neighbours 4 O at 1.71–1.73 Å
Zn ×6 at 0.9843 0.1544 0.8107; neighbours 4 O at 1.93–1.95 Å
Zn ×6 at 0.3353 0.0014 0.3593; neighbours 4 O at 1.93–1.95 Å
Zn ×6 at 0.8262 0.3166 0.7487; neighbours 4 O at 1.93–1.96 Å
Zn ×6 at 0.1614 0.5082 0.7539; neighbours 4 O at 1.94–1.96 Å
O ×6 at 0.9507 0.0623 0.3095; neighbours 1 V at 1.72 Å, 1 Zn at 1.95 Å, 2 Na at 2.38–3.01 Å
O ×6 at 0.1406 0.2067 0.0900; neighbours 1 V at 1.70 Å, 1 Zn at 1.95 Å, 1 Na at 2.33 Å
O ×6 at 0.9001 0.2891 0.8705; neighbours 1 V at 1.72 Å, 1 Zn at 1.93 Å, 1 Na at 2.37 Å
O ×6 at 0.0633 0.4329 0.8839; neighbours 1 V at 1.72 Å, 1 Zn at 1.94 Å, 1 Na at 2.30 Å
O ×6 at 0.0886 0.2088 0.4353; neighbours 1 V at 1.71 Å, 1 Zn at 1.95 Å, 1 Na at 2.34 Å
O ×6 at 0.6210 0.5494 0.2857; neighbours 1 V at 1.73 Å, 1 Zn at 1.94 Å, 1 Na at 2.39 Å
O ×6 at 0.2677 0.5579 0.3234; neighbours 1 V at 1.72 Å, 1 Zn at 1.95 Å, 2 Na at 2.42–2.74 Å
O ×6 at 0.2227 0.6215 0.8479; neighbours 1 V at 1.71 Å, 1 Zn at 1.95 Å, 1 Na at 2.45 Å
O ×6 at 0.9555 0.2194 0.2813; neighbours 1 V at 1.72 Å, 1 Zn at 1.94 Å, 1 Na at 2.38 Å
O ×6 at 0.2283 0.7628 0.6985; neighbours 1 V at 1.72 Å, 1 Zn at 1.96 Å, 1 Na at 2.34 Å
O ×6 at 0.7057 0.1136 0.7848; neighbours 1 V at 1.72 Å, 1 Zn at 1.95 Å, 1 Na at 2.32 Å
O ×6 at 0.7721 0.0433 0.3784; neighbours 1 V at 1.72 Å, 1 Zn at 1.93 Å, 1 Na at 2.29 Å
O ×6 at 0.2692 0.4546 0.0253; neighbours 1 V at 1.71 Å, 1 Zn at 1.96 Å, 1 Na at 2.33 Å
O ×6 at 0.0102 0.3374 0.5985; neighbours 1 V at 1.67 Å, 1 Zn at 1.93 Å
O ×6 at 0.4371 0.5623 0.2055; neighbours 1 V at 1.71 Å, 1 Zn at 1.96 Å, 1 Na at 2.33 Å
O ×6 at 0.8693 0.4741 0.0299; neighbours 1 V at 1.71 Å, 1 Zn at 1.96 Å, 1 Na at 2.35 Å
Volume 97.5 Å³ per formula unit, formation energy -2.212 eV/atom

NaW8O24
Space group I-4 (No. 82), 66 atoms in the conventional cell
Cell: a = 7.454 Å, c = 15.680 Å
Na ×2 at 0.5000 0.0000 0.7500; neighbours 12 O at 2.50–2.90 Å
W ×8 at 0.7654 0.7393 0.6408; neighbours 6 O at 1.76–2.15 Å
W ×8 at 0.7586 0.7369 0.3924; neighbours 6 O at 1.75–2.20 Å
O ×8 at 0.7465 0.7536 0.7524; neighbours 2 W at 1.76–2.20 Å, 1 Na at 2.60 Å
O ×8 at 0.7544 0.7488 0.5036; neighbours 2 W at 1.75–2.15 Å
O ×8 at 0.7157 0.4971 0.3761; neighbours 2 W at 1.83–1.98 Å, 1 Na at 2.90 Å
O ×8 at 0.2147 0.0039 0.3734; neighbours 2 W at 1.82–1.97 Å
O ×8 at 0.7115 0.9971 0.6263; neighbours 2 W at 1.85–1.98 Å, 1 Na at 2.50 Å
O ×8 at 0.2138 0.5040 0.6263; neighbours 2 W at 1.83–1.95 Å
Volume 435.6 Å³ per formula unit, formation energy -2.216 eV/atom